Relaxed crystal structures (computed, machine-learned potential, ±1.2 kcal/mol per atom)

### NaPmAu2
Space group Fm-3m (No. 225), 16 atoms in the conventional cell
Cell: a = 7.057 Å
Na ×4 at 0.0000 0.0000 0.0000; neighbours 8 Au at 3.06 Å, 6 Pm at 3.53 Å
Pm ×4 at 0.5000 0.5000 0.5000; neighbours 8 Au at 3.06 Å, 6 Na at 3.53 Å
Au ×8 at 0.2500 0.2500 0.2500; neighbours 4 Pm at 3.06 Å, 4 Na at 3.06 Å
Volume 87.9 Å³ per formula unit, formation energy -46 kcal/mol
Same arrangement of atoms: HoTmTl2, Mg2PrY, YHoZn2, MgHoAu2

---

### NaPrAu2
Space group Fm-3m (No. 225), 16 atoms in the conventional cell
Cell: a = 7.116 Å
Na ×4 at 0.0000 0.0000 0.0000; neighbours 8 Au at 3.08 Å, 6 Pr at 3.56 Å
Pr ×4 at 0.5000 0.5000 0.5000; neighbours 8 Au at 3.08 Å, 6 Na at 3.56 Å, 12 Pr at 5.03 Å
Au ×8 at 0.2500 0.7500 0.7500; neighbours 4 Na at 3.08 Å, 4 Pr at 3.08 Å
Volume 90.1 Å³ per formula unit, formation energy -46 kcal/mol
Same arrangement of atoms: YbPmCu2, LiLaZn2

---

### NaAuS
Space group Ccce (No. 68), 96 atoms in the conventional cell, origin choice 2
Cell: a = 14.606 Å, b = 20.987 Å, c = 7.051 Å
Na ×8 at 0.7455 0.2500 0.7500; neighbours 4 S at 2.81 Å
Na ×8 at 0.5000 0.1372 0.7500; neighbours 4 S at 2.84–2.88 Å
Na ×16 at 0.1883 0.0648 0.4161; neighbours 4 S at 2.77–2.91 Å
Au ×16 at 0.6211 0.3730 0.2831; neighbours 2 S at 2.30 Å
Au ×8 at 0.5000 0.2500 0.0326; neighbours 2 S at 2.31 Å
Au ×8 at 0.5000 0.5000 0.5000; neighbours 2 S at 2.30 Å
S ×16 at 0.6298 0.3122 0.0103; neighbours 2 Au at 2.31 Å, 4 Na at 2.80–2.84 Å
S ×16 at 0.6296 0.4393 0.5429; neighbours 2 Au at 2.30 Å, 4 Na at 2.77–2.91 Å
Volume 67.5 Å³ per formula unit, formation energy -48 kcal/mol


Relaxed crystal structures (±0.05 eV per atom)

### Na7Au5S6
Space group Pbcn (No. 60), 72 atoms in the conventional cell
Cell: a = 10.394 Å, b = 7.012 Å, c = 22.259 Å
Na ×4; neighbours 4 S at 2.82–2.88 Å
Na ×8; neighbours 4 S at 2.76–2.89 Å
Na ×8; neighbours 4 S at 2.77–2.84 Å
Na ×8; neighbours 4 S at 2.83–2.91 Å
Au ×8; neighbours 2 S at 2.30 Å
Au ×4; neighbours 2 S at 2.31 Å
Au ×8; neighbours 2 S at 2.30 Å
S ×8; neighbours 1 Au at 2.31 Å, 6 Na at 2.79–2.91 Å
S ×8; neighbours 2 Au at 2.30 Å, 4 Na at 2.76–2.88 Å
S ×8; neighbours 2 Au at 2.30 Å, 4 Na at 2.77–2.89 Å
Volume 405.6 Å³ per formula unit, formation energy -14.31 eV per formula unit

### Na2AuSb
Space group Cmcm (No. 63), 16 atoms in the conventional cell
Cell: a = 9.222 Å, b = 7.515 Å, c = 5.783 Å
Na ×8; neighbours 4 Sb at 3.13–3.34 Å, 7 Na at 3.30–3.98 Å, 4 Au at 3.36–3.51 Å
Sb ×4; neighbours 2 Au at 2.65 Å, 8 Na at 3.13–3.34 Å
Au ×4; neighbours 2 Sb at 2.65 Å, 2 Au at 2.89 Å, 8 Na at 3.36–3.51 Å
Volume 100.2 Å³ per formula unit, formation energy -1.83 eV per formula unit

### Na10Au13Sn4
Space group Immm (No. 71), 162 atoms in the conventional cell
Cell: a = 14.897 Å, b = 14.997 Å, c = 14.999 Å
Na ×16; neighbours 4 Na at 3.15–3.50 Å, 9 Au at 3.17–3.32 Å, 3 Sn at 3.35–3.38 Å
Na ×8; neighbours 4 Na at 3.05–3.50 Å, 9 Au at 3.15–3.62 Å, 3 Sn at 3.29–3.39 Å
Na ×8; neighbours 7 Au at 3.06–3.27 Å, 3 Sn at 3.27–3.35 Å, 6 Na at 3.30–3.84 Å
Na ×8; neighbours 7 Au at 3.06–3.27 Å, 6 Na at 3.26–3.88 Å, 3 Sn at 3.31–3.35 Å
Na ×4; neighbours 9 Au at 2.98–3.22 Å, 2 Sn at 3.17 Å, 4 Na at 3.30–3.48 Å
Na ×4; neighbours 5 Na at 2.93–3.42 Å, 8 Au at 3.19–3.24 Å, 2 Sn at 3.30 Å
Na ×4; neighbours 3 Na at 3.05–3.13 Å, 10 Au at 3.10–3.32 Å, 2 Sn at 3.45 Å
Na ×4; neighbours 8 Na at 2.93–3.84 Å, 4 Au at 3.00 Å, 2 Sn at 3.15 Å
Na ×4; neighbours 4 Au at 2.97 Å, 2 Sn at 3.11 Å, 8 Na at 3.13–3.88 Å
Sn ×8; neighbours 5 Au at 2.63–2.76 Å, 7 Na at 3.15–3.39 Å
Sn ×8; neighbours 5 Au at 2.63–2.77 Å, 7 Na at 3.11–3.45 Å
Sn ×8; neighbours 6 Au at 2.64–3.10 Å, 6 Na at 3.17–3.38 Å
Au ×16; neighbours 2 Sn at 2.72–2.79 Å, 3 Au at 2.87–2.89 Å, 7 Na at 3.00–3.31 Å
Au ×16; neighbours 2 Sn at 2.70–2.76 Å, 3 Au at 2.88 Å, 7 Na at 2.97–3.34 Å
Au ×16; neighbours 2 Sn at 2.68–2.77 Å, 4 Au at 2.83–3.07 Å, 6 Na at 3.13–3.32 Å
Au ×2; neighbours 12 Au at 2.78–2.81 Å
Au ×8; neighbours 1 Sn at 2.63 Å, 6 Au at 2.78–2.95 Å, 5 Na at 3.16–3.17 Å
Au ×8; neighbours 1 Sn at 2.63 Å, 6 Au at 2.78–2.95 Å, 5 Na at 3.06–3.19 Å
Au ×8; neighbours 1 Sn at 2.64 Å, 6 Au at 2.81–2.95 Å, 5 Na at 3.06–3.17 Å
Au ×4; neighbours 5 Au at 2.76–3.07 Å, 7 Na at 2.98–3.62 Å, 2 Sn at 3.10 Å
Volume 558.5 Å³ per formula unit, formation energy -7.61 eV per formula unit

### Na2AuSn3
Space group P6_3/mmc (No. 194), 24 atoms in the conventional cell
Cell: a = 9.555 Å, c = 7.481 Å
Na ×6; neighbours 4 Au at 3.11–3.64 Å, 8 Sn at 3.37 Å, 4 Na at 3.87–3.89 Å
Na ×2; neighbours 12 Sn at 3.19–3.62 Å, 2 Na at 3.74 Å
Sn ×12; neighbours 1 Au at 2.69 Å, 3 Sn at 2.94 Å, 6 Na at 3.19–3.62 Å
Au ×4; neighbours 3 Sn at 2.69 Å, 6 Na at 3.11–3.64 Å, 1 Au at 3.16 Å
Volume 147.9 Å³ per formula unit, formation energy -1.69 eV per formula unit

### NaAuTe
Space group P6_3/mmc (No. 194), 6 atoms in the conventional cell
Cell: a = 4.620 Å, c = 8.265 Å
Na ×2; neighbours 6 Au at 3.37 Å, 6 Te at 3.37 Å, 2 Na at 4.13 Å
Te ×2; neighbours 3 Au at 2.67 Å, 6 Na at 3.37 Å
Au ×2; neighbours 3 Te at 2.67 Å, 6 Na at 3.37 Å
Volume 76.4 Å³ per formula unit, formation energy -1.58 eV per formula unit
Same arrangement of atoms: CaCuBi

### Na4AuTl
Space group Fmmm (No. 69), 48 atoms in the conventional cell
Cell: a = 5.425 Å, b = 9.835 Å, c = 23.164 Å
Na ×8; neighbours 4 Au at 2.99 Å, 1 Tl at 3.22 Å, 10 Na at 3.42–3.98 Å
Na ×8; neighbours 5 Na at 3.20 Å, 6 Tl at 3.50–3.65 Å
Na ×16; neighbours 2 Au at 3.04 Å, 8 Na at 3.17–3.98 Å, 3 Tl at 3.58–3.68 Å
Tl ×8; neighbours 1 Tl at 3.06 Å, 13 Na at 3.22–3.68 Å
Au ×8; neighbours 2 Au at 2.71 Å, 8 Na at 2.99–3.04 Å
Volume 154.5 Å³ per formula unit, formation energy -0.85 eV per formula unit

### NaAuTl2
Space group Immm (No. 71), 8 atoms in the conventional cell
Cell: a = 3.693 Å, b = 5.219 Å, c = 10.085 Å
Na ×2; neighbours 4 Au at 3.20 Å, 8 Tl at 3.40 Å, 2 Na at 3.69 Å
Tl ×4; neighbours 2 Au at 2.86 Å, 4 Tl at 3.27 Å, 4 Na at 3.40 Å
Au ×2; neighbours 4 Tl at 2.86 Å, 4 Na at 3.20 Å
Volume 97.2 Å³ per formula unit, formation energy -0.29 eV per formula unit

### NaYAu2
Space group Amm2 (No. 38), 8 atoms in the conventional cell
Cell: a = 4.529 Å, b = 3.751 Å, c = 10.645 Å
Na ×2; neighbours 7 Au at 2.93–3.04 Å, 6 Y at 3.73–3.78 Å, 2 Na at 3.75 Å
Y ×2; neighbours 7 Au at 2.98–3.01 Å, 6 Na at 3.73–3.78 Å, 4 Y at 3.75–4.53 Å
Au ×2; neighbours 2 Au at 2.84 Å, 3 Na at 2.93–3.04 Å, 4 Y at 3.01 Å
Au ×2; neighbours 2 Au at 2.84 Å, 3 Y at 2.98–3.00 Å, 4 Na at 3.02 Å
Volume 90.4 Å³ per formula unit, formation energy -1.83 eV per formula unit